## Relaxed crystal structures (calculated, ±0.05 eV per atom)

### Ho2CdTl
Space group Fm-3m (No. 225), 16 atoms in the conventional cell
Cell: a = 7.408 Å
Ho ×8 at 0.7500 0.7500 0.7500
Tl ×4 at 0.5000 0.0000 0.0000
Cd ×4 at 0.0000 0.0000 0.0000
Volume 101.6 Å³ per formula unit, formation energy −1.80 eV per formula unit
Same arrangement of atoms: Ca2AgBi, MgY2Hg, Sr2PdAu, Ho2AgZn

### YbHoCd2
Space group Fm-3m (No. 225), 16 atoms in the conventional cell
Cell: a = 7.431 Å
Yb ×4 at 0.5000 0.5000 0.0000
Ho ×4 at 0.5000 0.5000 0.5000
Cd ×8 at 0.2500 0.2500 0.7500
Volume 102.6 Å³ per formula unit, formation energy −1.38 eV per formula unit
Same arrangement of atoms: Be2RuPt, CaYbZn2, Li2CaGa, Li2SrPb

### CdI2
Space group P-3m1 (No. 164), 18 atoms in the conventional cell
Cell: a = 4.215 Å, c = 40.862 Å
Cd ×2 at 0.3333 0.6667 0.2500
Cd ×2 at 0.0000 0.0000 0.4167
Cd ×2 at 0.0000 0.0000 0.0833
I ×2 at 0.6667 0.3333 0.3750
I ×2 at 0.3333 0.6667 0.1251
I ×2 at 0.3333 0.6667 0.9585
I ×2 at 0.6667 0.3333 0.5416
I ×2 at 0.3333 0.6667 0.7917
I ×2 at 0.0000 0.0000 0.7083
Volume 104.8 Å³ per formula unit, formation energy −2.13 eV per formula unit

### CdI2
Space group R3m (No. 160), 54 atoms in the conventional cell
Cell: a = 4.214 Å, c = 122.579 Å
Cd ×3 at 0.0000 0.0000 0.9305
Cd ×3 at 0.0000 0.0000 0.7639
Cd ×3 at 0.6667 0.3333 0.7083
Cd ×3 at 0.3333 0.6667 0.9861
Cd ×3 at 0.3333 0.6667 0.8750
Cd ×3 at 0.3333 0.6667 0.8194
I ×3 at 0.3333 0.6667 0.6667
I ×3 at 0.0000 0.0000 0.8889
I ×3 at 0.0000 0.0000 0.8334
I ×3 at 0.0000 0.0000 0.6944
I ×3 at 0.6667 0.3333 0.9722
I ×3 at 0.6667 0.3333 0.9166
I ×3 at 0.6667 0.3333 0.8611
I ×3 at 0.6667 0.3333 0.8055
I ×3 at 0.6667 0.3333 0.7500
I ×3 at 0.3333 0.6667 0.9445
I ×3 at 0.3333 0.6667 0.7778
I ×3 at 0.3333 0.6667 0.7222
Volume 104.8 Å³ per formula unit, formation energy −2.13 eV per formula unit

### CdI2
Space group P-3m1 (No. 164), 3 atoms in the conventional cell
Cell: a = 4.219 Å, c = 6.769 Å
Cd ×1 at 0.0000 0.0000 0.0000
I ×2 at 0.3333 0.6667 0.2514
Volume 104.4 Å³ per formula unit, formation energy −2.13 eV per formula unit
Same arrangement of atoms: SiTe2, CrSe2, CoCl2, VI2

### CdI2
Space group P6_3mc (No. 186), 12 atoms in the conventional cell
Cell: a = 4.214 Å, c = 27.233 Å
Cd ×2 at 0.3333 0.6667 0.7501
Cd ×2 at 0.3333 0.6667 0.9999
I ×2 at 0.3333 0.6667 0.1874
I ×2 at 0.0000 0.0000 0.8127
I ×2 at 0.0000 0.0000 0.0626
I ×2 at 0.6667 0.3333 0.9373
Volume 104.7 Å³ per formula unit, formation energy −2.13 eV per formula unit
Same arrangement of atoms: PbI2

### Cd13I28
Space group P1 (No. 1), 41 atoms in the conventional cell
Cell: a = 4.215 Å, b = 4.216 Å, c = 93.743 Å, α = 89.86 °, β = 89.84 °, γ = 60.08 °
Cd ×1 at 0.6081 0.6852 0.0231
Cd ×1 at 0.9343 0.0094 0.0957
Cd ×1 at 0.9940 0.0251 0.2256
Cd ×1 at 0.6600 0.6804 0.2982
Cd ×1 at 0.9972 0.0032 0.3709
Cd ×1 at 0.6690 0.6657 0.4435
Cd ×1 at 0.0003 0.9995 0.5159
Cd ×1 at 0.6684 0.6663 0.5884
Cd ×1 at 0.9987 0.0002 0.6608
Cd ×1 at 0.6668 0.6669 0.7332
Cd ×1 at 0.9947 0.0029 0.8056
Cd ×1 at 0.6504 0.6755 0.8780
Cd ×1 at 0.6291 0.6839 0.9505
I ×1 at 0.9434 0.0190 0.0049
I ×1 at 0.2736 0.3511 0.0413
I ×1 at 0.6016 0.6767 0.0775
I ×1 at 0.2657 0.3406 0.1138
I ×1 at 0.0374 0.1022 0.1477
I ×1 at 0.8823 0.9375 0.1735
I ×1 at 0.6625 0.6939 0.2075
I ×1 at 0.3272 0.3583 0.2438
I ×1 at 0.9939 0.0151 0.2800
I ×1 at 0.3261 0.3459 0.3164
I ×1 at 0.6641 0.6710 0.3527
I ×1 at 0.3304 0.3357 0.3891
I ×1 at 0.0025 0.9996 0.4253
I ×1 at 0.3351 0.3320 0.4616
I ×1 at 0.6678 0.6665 0.4977
I ×1 at 0.3330 0.3325 0.5341
I ×1 at 0.0023 0.9998 0.5702
I ×1 at 0.3344 0.3326 0.6065
I ×1 at 0.6662 0.6673 0.6426
I ×1 at 0.3314 0.3332 0.6790
I ×1 at 0.0007 0.0004 0.7150
I ×1 at 0.3327 0.3334 0.7514
I ×1 at 0.6624 0.6698 0.7874
I ×1 at 0.3268 0.3362 0.8237
I ×1 at 0.9855 0.0085 0.8598
I ×1 at 0.3149 0.3426 0.8962
I ×1 at 0.9648 0.0170 0.9324
I ×1 at 0.2933 0.3505 0.9687
Volume 1443.6 Å³ per formula unit, formation energy −27.54 eV per formula unit

### CdI2
Space group R-3m (No. 166), 36 atoms in the conventional cell
Cell: a = 4.215 Å, c = 81.686 Å
Cd ×6 at 0.6667 0.3333 0.7500
Cd ×3 at 0.3333 0.6667 0.6667
Cd ×3 at 0.6667 0.3333 0.8333
I ×6 at 0.0000 0.0000 0.8957
I ×6 at 0.6667 0.3333 0.9791
I ×6 at 0.0000 0.0000 0.8124
I ×6 at 0.0000 0.0000 0.7291
Volume 104.7 Å³ per formula unit, formation energy −2.13 eV per formula unit
Same arrangement of atoms: PbI2

* * *

## A2CdX, space group Fm-3m: volume per formula unit in Å³ (±2%)

| A \ X | Al | In | Tl |
| --- | --- | --- | --- |
| Pm | 103.0 | 108.7 | 109.4 |
| Sm | 101.9 |  | 109.0 |
| Er |  | 99.1 | 100.7 |
| Tm |  | 98.4 | 100.2 |
| Yb |  | 108.5 | 109.1 |
| Lu |  | 96.1 | 97.6 |

* * *

## A4XCd, space group F-43m: formation energy in kcal/mol (±1.2 kcal/mol per atom)

A \ X	Co	Rh	Ir
La	-23		-54
Tb	-32	-64	-67
Dy	-34	-66	-69
Ho	-35	-67	-71

* * *

## MCd13 in Fm-3c (No. 226): M = K, Rb and Cs (±0.05 eV/atom)

compound: KCd13, RbCd13, CsCd13
a (Å): 13.721, 13.747, 13.795
volume per formula unit (Å³): 322.9, 324.8, 328.1
M–Cd distance (Å): 3.98, 3.99, 4.00
energy of formation (eV/atom): -0.056, -0.062, -0.069